Median bond lengths in relaxed crystals (computed)

| bond | neighbours | average length, median (Å) | average length, middle 80% (Å) | crystals | example |
| --- | --- | --- | --- | --- | --- |
| Sc(III)–Br | 6 | 2.62 | 2.61–2.65 | 17 | Cs2KScBr6 |
| Y(III)–Br | 6 | 2.76 | 2.74–2.79 | 30 | Rb2LiYBr6 |
| La(III)–Br | 6 | 2.93 | 2.89–2.94 | 5 | Cs2LiLaBr6 |

Numbers of Br neighbours of Sc, 68 sites with Br alone

neighbours: 3, 4, 5, 6
share: 9%, 15%, 21%, 56%